Relaxed crystal structures (computed, machine-learned potential, ±0.04 eV per atom)

### Li4Mn3Cr3Sn2O16
Space group P1 (No. 1), 28 atoms in the conventional cell
Cell: a = 5.782 Å, b = 5.815 Å, c = 9.545 Å, α = 89.14 °, β = 89.80 °, γ = 60.58 °
Li ×1; neighbours 4 O at 1.91–2.00 Å
Li ×1; neighbours 4 O at 1.78–1.92 Å
Li ×1; neighbours 4 O at 1.76–1.92 Å
Li ×1; neighbours 4 O at 1.89–2.05 Å
Mn ×1; neighbours 6 O at 1.88–1.97 Å
Mn ×1; neighbours 6 O at 1.89–1.96 Å
Mn ×1; neighbours 6 O at 1.91–2.19 Å
Cr ×1; neighbours 6 O at 1.95–2.01 Å
Cr ×1; neighbours 6 O at 1.96–2.00 Å
Cr ×1; neighbours 6 O at 1.96–2.01 Å
Sn ×1; neighbours 6 O at 2.01–2.14 Å
Sn ×1; neighbours 6 O at 2.00–2.14 Å
O ×1; neighbours 1 Li at 1.92 Å, 1 Mn at 1.96 Å, 1 Cr at 2.01 Å, 1 Sn at 2.05 Å
O ×1; neighbours 1 Li at 1.89 Å, 2 Cr at 1.98 Å, 1 Sn at 2.07 Å
O ×1; neighbours 1 Mn at 1.88 Å, 2 Cr at 1.96 Å, 1 Li at 2.00 Å
O ×1; neighbours 1 Li at 1.76 Å, 1 Mn at 1.88 Å, 2 Cr at 1.95 Å
O ×1; neighbours 1 Li at 1.78 Å, 2 Mn at 1.90 Å, 1 Cr at 1.96 Å
O ×1; neighbours 1 Li at 1.91 Å, 1 Mn at 1.95 Å, 1 Cr at 1.99 Å, 1 Sn at 2.02 Å
O ×1; neighbours 1 Mn at 1.92 Å, 1 Li at 1.97 Å, 1 Cr at 2.00 Å, 1 Sn at 2.13 Å
O ×1; neighbours 1 Mn at 1.91 Å, 1 Li at 1.95 Å, 1 Cr at 1.99 Å, 1 Sn at 2.14 Å
O ×1; neighbours 1 Li at 1.89 Å, 2 Cr at 1.99 Å, 1 Sn at 2.00 Å
O ×1; neighbours 1 Li at 1.88 Å, 2 Mn at 1.92–2.15 Å, 1 Sn at 2.01 Å
O ×1; neighbours 1 Mn at 1.90 Å, 1 Li at 1.96 Å, 1 Cr at 1.99 Å, 1 Sn at 2.14 Å
O ×1; neighbours 1 Li at 1.91 Å, 1 Mn at 1.94 Å, 1 Cr at 1.97 Å, 1 Sn at 2.11 Å
O ×1; neighbours 2 Mn at 1.90 Å, 1 Cr at 1.97 Å, 1 Li at 2.05 Å
O ×1; neighbours 1 Li at 1.90 Å, 1 Mn at 1.94 Å, 1 Cr at 2.01 Å, 1 Sn at 2.05 Å
O ×1; neighbours 2 Mn at 1.89–2.19 Å, 1 Li at 1.93 Å, 1 Sn at 2.08 Å
O ×1; neighbours 1 Li at 1.92 Å, 1 Mn at 1.97 Å, 1 Cr at 2.00 Å, 1 Sn at 2.04 Å
Volume 279.5 Å³ per formula unit, formation energy -61.56 eV per formula unit

### Na5NpO6
Space group C2/m (No. 12), 24 atoms in the conventional cell
Cell: a = 5.776 Å, b = 9.931 Å, c = 5.705 Å, β = 110.33 °
Na ×4; neighbours 6 O at 2.36–2.40 Å
Na ×2; neighbours 6 O at 2.33–2.72 Å
Na ×4; neighbours 6 O at 2.36–2.56 Å
Np ×2; neighbours 6 O at 1.99–2.04 Å
O ×8; neighbours 1 Np at 2.04 Å, 5 Na at 2.33–2.56 Å
O ×4; neighbours 1 Np at 1.99 Å, 5 Na at 2.36–2.72 Å
Volume 153.4 Å³ per formula unit, formation energy -27.59 eV per formula unit

### Li2Ga3VO8
Space group P1 (No. 1), 14 atoms in the conventional cell
Cell: a = 5.103 Å, b = 5.349 Å, c = 6.591 Å, α = 90.18 °, β = 90.56 °, γ = 90.13 °
Li ×1; neighbours 4 O at 1.88–2.18 Å
Li ×1; neighbours 4 O at 1.89–2.14 Å
V ×1; neighbours 4 O at 1.71–1.72 Å
Ga ×1; neighbours 4 O at 1.82–1.84 Å
Ga ×1; neighbours 4 O at 1.78–1.91 Å
Ga ×1; neighbours 4 O at 1.79–1.91 Å
O ×1; neighbours 1 V at 1.71 Å, 1 Ga at 1.91 Å, 1 Li at 2.14 Å
O ×1; neighbours 2 Ga at 1.79–1.82 Å, 1 Li at 1.91 Å
O ×1; neighbours 1 V at 1.72 Å, 1 Ga at 1.91 Å, 1 Li at 2.16 Å
O ×1; neighbours 2 Ga at 1.78–1.83 Å, 1 Li at 1.88 Å
O ×1; neighbours 2 Ga at 1.79–1.84 Å, 1 Li at 1.89 Å
O ×1; neighbours 2 Ga at 1.79–1.84 Å, 1 Li at 1.89 Å
O ×1; neighbours 1 V at 1.71 Å, 1 Ga at 1.91 Å, 1 Li at 2.06 Å
O ×1; neighbours 1 V at 1.71 Å, 1 Ga at 1.91 Å, 1 Li at 2.18 Å
Volume 179.9 Å³ per formula unit, formation energy -31.54 eV per formula unit

### InTeClO3
Space group P2_1/c (No. 14), 24 atoms in the conventional cell
Cell: a = 8.229 Å, b = 6.845 Å, c = 7.103 Å, β = 103.24 °
In ×4; neighbours 4 O at 2.10–2.16 Å, 2 Cl at 2.57 Å
Te ×4; neighbours 3 O at 1.88–1.91 Å
Cl ×4; neighbours 2 In at 2.57 Å
O ×4; neighbours 1 Te at 1.91 Å, 2 In at 2.16 Å
O ×4; neighbours 1 Te at 1.88 Å, 1 In at 2.10 Å
O ×4; neighbours 1 Te at 1.88 Å, 1 In at 2.10 Å
Volume 97.4 Å³ per formula unit, formation energy -8.79 eV per formula unit

---

Relaxed crystal structures (±0.05 eV per atom)

### Ni3In
Space group R-3m (No. 166), 12 atoms in the conventional cell
Cell: a = 2.779 Å, c = 23.974 Å
In ×3 at 0.3333 0.6667 0.6667; neighbours 6 Ni at 2.67 Å, 6 In at 2.78 Å
Ni ×6 at 0.3333 0.6667 0.9111; neighbours 9 Ni at 2.46–2.78 Å, 3 In at 2.67 Å
Ni ×3 at 0.6667 0.3333 0.8333; neighbours 12 Ni at 2.46–2.78 Å
Volume 53.4 Å³ per formula unit, formation energy 0.96 eV per formula unit
Same arrangement of atoms: MnAu3, Fe3Pt, Ni3Si, Mn3Ge

### LuCr2Fe10
Space group Immm (No. 71), 26 atoms in the conventional cell
Cell: a = 4.707 Å, b = 8.325 Å, c = 8.414 Å
Lu ×2 at 0.0000 0.5000 0.0000; neighbours 18 Fe at 2.96–3.18 Å, 2 Cr at 3.10 Å
Cr ×4 at 0.5000 0.0000 0.1320; neighbours 1 Cr at 2.22 Å, 12 Fe at 2.59–2.86 Å, 1 Lu at 3.10 Å
Fe ×4 at 0.5000 0.7155 0.0000; neighbours 8 Fe at 2.43–2.63 Å, 2 Cr at 2.62 Å, 2 Lu at 2.96 Å
Fe ×4 at 0.0000 0.0000 0.7286; neighbours 8 Fe at 2.40–2.63 Å, 2 Cr at 2.63 Å, 2 Lu at 3.04 Å
Fe ×8 at 0.7500 0.2500 0.2500; neighbours 8 Fe at 2.35–2.57 Å, 2 Cr at 2.59 Å, 2 Lu at 3.18 Å
Fe ×4 at 0.0000 0.1432 0.0000; neighbours 9 Fe at 2.38–2.63 Å, 4 Cr at 2.86 Å, 1 Lu at 2.97 Å
Volume 164.8 Å³ per formula unit, formation energy 0.62 eV per formula unit